Polymorphs of CuIn2Te3Br (calculated, ±1.1 kcal/mol)

1) P1, 224.6 Å³ per formula unit, relative energy 6.4 kcal/mol; a = 6.017 Å, b = 6.154 Å, c = 7.388 Å, α = 65.7 °, β = 66.6 °, γ = 89.9 °
   In (0.026, 0.007, 0.002): 1 Br at 2.72 Å, 3 Te at 2.74–2.76 Å
   In (0.754, 0.280, 0.475): 3 Te at 2.74 Å, 1 Br at 2.74 Å
   Cu (0.462, 0.436, 0.027): 3 Te at 2.54–2.56 Å, 1 Br at 3.06 Å
   Te (0.589, 0.080, 0.269): 1 Cu at 2.54 Å, 2 In at 2.74 Å
   Te (0.177, 0.628, 0.256): 1 Cu at 2.56 Å, 2 In at 2.75 Å
   Te (0.369, 0.430, 0.723): 1 Cu at 2.54 Å, 2 In at 2.74–2.76 Å
   Br (0.873, 0.889, 0.747): 2 In at 2.72–2.74 Å, 1 Cu at 3.06 Å
2) Cm, 225.4 Å³ per formula unit, relative energy 0.0 kcal/mol; a = 14.084 Å, b = 4.355 Å, c = 7.460 Å, β = 99.8 °
   In (0.543, 0.500, 0.969): 4 Te at 2.75–2.82 Å
   In (0.783, 0.500, 0.703): 1 Br at 2.56 Å, 3 Te at 2.76–2.80 Å
   Cu (0.530, 0.000, 0.451): 1 Br at 2.51 Å, 3 Te at 2.56 Å
   Te (0.616, 0.000, 0.174): 1 Cu at 2.56 Å, 2 In at 2.75 Å
   Te (0.585, 0.500, 0.619): 2 Cu at 2.56 Å, 2 In at 2.76–2.77 Å
   Te (0.841, 0.000, 0.931): 3 In at 2.80–2.82 Å
   Br (0.849, 0.500, 0.404): 1 Cu at 2.51 Å, 1 In at 2.56 Å

* * *

Lowest-energy products of mixtures of solids, 0 K

InBr3 + ZrBr4: no products of lower energy found

YBr3 + 3 Li ⟶ Y + 3 LiBr
Formation energies (eV): YBr3 -8.64; Li 0.00; Y 0.00; LiBr -3.57.
ΔE = 1×(0.00) + 3×(-3.57) − 1×(-8.64) − 3×(0.00) = -2.07 ± 0.14 eV

Bi2Te3 + Ho2Te3: no products of lower energy found

BaO + Eu2O3 ⟶ BaEu2O4
Formation energies (eV): BaO -5.729; Eu2O3 -17.277; BaEu2O4 -23.182.
ΔE = 1×(-23.182) − 1×(-5.729) − 1×(-17.277) ≈ -0.18 ± 0.12 eV

As2S3 + Np2S5: no products of lower energy found

3 IrO2 + 4 Y ⟶ 3 Ir + 2 Y2O3
Formation energies (eV): IrO2 -2.588; Y 0.000; Ir 0.000; Y2O3 -19.940.
ΔE = 3×(0.000) + 2×(-19.940) − 3×(-2.588) − 4×(0.000) ≈ -32.12 ± 0.3 eV

3 Cs2S + 2 Tb ⟶ 5 Cs + TbS + CsTbS2
Formation energies (eV): Cs2S -3.743; Tb 0.000; Cs 0.000; TbS -4.606; CsTbS2 -8.560.
ΔE = 5×(0.000) + 1×(-4.606) + 1×(-8.560) − 3×(-3.743) − 2×(0.000) ≈ -1.94 ± 0.4 eV

HgBr2 + FeBr3: no products of lower energy found

SnO2 + In2O3: no products of lower energy found

Er2S3 + Rh2S3: no products of lower energy found

* * *

Bond lengths by coordination number

In(I)–Br: neighbours 6; average length, median 3.07 Å; average length, middle 80% 2.65–3.35 Å; crystals 9; example Rb2AlInBr6. In(I)–Br: neighbours 8; average length, median 3.40 Å; average length, middle 80% 3.36–3.48 Å; crystals 6; example MgInBr3.

* * *

Lowest-energy products of mixtures of solids, 0 K

InBr3 + Ru: no products of lower energy found

MgSe + Al: no products of lower energy found

Re2O7 + Ag ⟶ ReO3 + AgReO4
Formation energies (kJ/mol): Re2O7 -1287; Ag 0; ReO3 -608; AgReO4 -749.
ΔE = 1×(-608) + 1×(-749) − 1×(-1287) − 1×(0) = -70 ± 19 kJ/mol